## Crystal structures (calculated, from a machine-learned potential, ±0.05 eV per atom)

### KCoV5H16O22
Space group P-1 (No. 2), 90 atoms in the conventional cell
Cell: a = 8.639 Å, b = 10.690 Å, c = 11.089 Å, α = 64.91 °, β = 75.93 °, γ = 70.29 °
K ×2 at 0.2955 0.9230 0.7700; neighbours 10 O at 2.71–3.38 Å
V ×2 at 0.3859 0.7827 0.4459; neighbours 6 O at 1.61–2.21 Å
V ×2 at 0.6968 0.7358 0.2466; neighbours 6 O at 1.60–2.31 Å
V ×2 at 0.3508 0.5522 0.7234; neighbours 6 O at 1.59–2.23 Å
V ×2 at 0.6797 0.4998 0.5251; neighbours 6 O at 1.68–2.12 Å
V ×2 at 0.3648 0.7309 0.1947; neighbours 6 O at 1.60–2.33 Å
Co ×2 at 0.7657 0.7354 0.7901; neighbours 6 O at 2.05–2.11 Å
H ×2 at 0.6182 0.9937 0.8180; neighbours 1 O at 0.97 Å
H ×2 at 0.8999 0.9927 0.8501; neighbours 1 O at 0.97 Å
H ×2 at 0.8822 0.9602 0.6403; neighbours 1 O at 0.96 Å
H ×2 at 0.5911 0.8731 0.9585; neighbours 1 O at 0.98 Å
H ×2 at 0.9593 0.7388 0.9256; neighbours 1 O at 0.98 Å
H ×2 at 0.9430 0.8480 0.5739; neighbours 1 O at 0.98 Å
H ×2 at 0.6496 0.9038 0.5574; neighbours 1 O at 0.97 Å
H ×2 at 0.5919 0.7614 0.6089; neighbours 1 O at 0.99 Å
H ×2 at 0.5637 0.5988 0.9971; neighbours 1 O at 0.98 Å
H ×2 at 0.9094 0.7461 0.4409; neighbours 1 O at 0.97 Å
H ×2 at 0.5812 0.5475 0.8785; neighbours 1 O at 0.98 Å
H ×2 at 0.0462 0.0953 0.0095; neighbours 1 O at 0.97 Å
H ×2 at 0.8628 0.5068 0.7066; neighbours 1 O at 0.97 Å
H ×2 at 0.0494 0.8192 0.3791; neighbours 1 O at 0.97 Å
H ×2 at 0.9846 0.4708 0.2615; neighbours 1 O at 0.98 Å
H ×2 at 0.8822 0.6137 0.0292; neighbours 1 O at 0.97 Å
O ×2 at 0.9846 0.9127 0.8981; neighbours 2 H at 0.97 Å, 1 K at 2.73 Å
O ×2 at 0.6106 0.8956 0.8616; neighbours 2 H at 0.97 Å, 1 Co at 2.11 Å, 1 K at 3.01 Å
O ×2 at 0.9258 0.8587 0.6603; neighbours 2 H at 0.96–0.98 Å, 1 Co at 2.09 Å
O ×2 at 0.9203 0.6591 0.9347; neighbours 2 H at 0.97 Å, 1 Co at 2.05 Å
O ×2 at 0.9349 0.8353 0.4192; neighbours 2 H at 0.97 Å, 1 K at 3.00 Å
O ×2 at 0.6140 0.8298 0.6363; neighbours 2 H at 0.97–0.99 Å, 1 Co at 2.09 Å, 1 K at 2.86 Å
O ×2 at 0.2976 0.9017 0.5119; neighbours 1 V at 1.61 Å, 1 K at 2.96 Å
O ×2 at 0.5960 0.6215 0.9007; neighbours 2 H at 0.98 Å, 1 Co at 2.05 Å, 1 K at 3.38 Å
O ×2 at 0.5667 0.8419 0.3474; neighbours 2 V at 1.81–1.84 Å, 1 K at 2.81 Å
O ×2 at 0.9038 0.5778 0.7128; neighbours 2 H at 0.97 Å, 1 Co at 2.09 Å
O ×2 at 0.8328 0.8228 0.1651; neighbours 1 V at 1.60 Å, 1 K at 2.89 Å
O ×2 at 0.2638 0.6729 0.7851; neighbours 1 V at 1.59 Å, 1 K at 2.71 Å
O ×2 at 0.2735 0.8451 0.3013; neighbours 2 V at 1.84–1.91 Å
O ×2 at 0.5255 0.6412 0.5912; neighbours 3 V at 1.92–2.01 Å
O ×2 at 0.5418 0.8089 0.1302; neighbours 2 V at 1.83 Å
O ×2 at 0.8000 0.6067 0.4193; neighbours 2 V at 1.68–2.03 Å
O ×2 at 0.2578 0.6399 0.5515; neighbours 3 V at 1.89–1.98 Å
O ×2 at 0.5114 0.4341 0.8374; neighbours 2 V at 1.85 Å
O ×2 at 0.2548 0.8154 0.0730; neighbours 1 V at 1.60 Å, 1 K at 3.03 Å
O ×2 at 0.5140 0.6014 0.3790; neighbours 6 V at 2.11–2.33 Å
O ×2 at 0.7722 0.3972 0.6678; neighbours 2 V at 1.70–2.01 Å
O ×2 at 0.7820 0.5684 0.2061; neighbours 2 V at 1.82–1.89 Å
Volume 433.5 Å³ per formula unit, formation energy -74.73 eV per formula unit

### MgCu2WS4
Space group P222 (No. 16), 8 atoms in the conventional cell
Cell: a = 5.345 Å, b = 5.451 Å, c = 5.971 Å
Mg ×1 at 0.5000 0.5000 0.0000; neighbours 4 S at 2.47 Å
Cu ×1 at 0.0000 0.0000 0.5000; neighbours 4 S at 2.38 Å, 2 W at 2.67 Å
Cu ×1 at 0.5000 0.5000 0.5000; neighbours 4 S at 2.35 Å, 2 W at 2.73 Å
W ×1 at 0.5000 0.0000 0.5000; neighbours 4 S at 2.31 Å, 4 Cu at 2.67–2.73 Å
S ×4 at 0.2624 0.7561 0.7337; neighbours 1 W at 2.31 Å, 2 Cu at 2.35–2.38 Å, 1 Mg at 2.47 Å
Volume 174.0 Å³ per formula unit, formation energy -3.27 eV per formula unit

### CNI
Space group R3m (No. 160), 9 atoms in the conventional cell
Cell: a = 6.644 Å, c = 5.945 Å
C ×3 at 0.3333 0.6667 0.0078; neighbours 1 N at 1.16 Å, 1 I at 2.01 Å
I ×3 at 0.3333 0.6667 0.6692; neighbours 1 C at 2.01 Å
N ×3 at 0.3333 0.6667 0.2030; neighbours 1 C at 1.16 Å
Volume 75.8 Å³ per formula unit, formation energy 1.69 eV per formula unit

### CsTaSe3
Space group P6_3mc (No. 186), 10 atoms in the conventional cell
Cell: a = 7.480 Å, c = 6.110 Å
Cs ×2 at 0.6667 0.3333 0.7506; neighbours 12 Se at 3.74–3.78 Å
Ta ×2 at 0.0000 0.0000 0.4554; neighbours 6 Se at 2.44–2.76 Å
Se ×6 at 0.8383 0.6766 0.2498; neighbours 2 Ta at 2.44–2.76 Å, 4 Cs at 3.74–3.78 Å
Volume 148.0 Å³ per formula unit, formation energy -5.68 eV per formula unit

### Nd2Co12P7
Space group P-6 (No. 174), 21 atoms in the conventional cell
Cell: a = 9.050 Å, c = 3.622 Å
Nd ×1 at 0.3333 0.6667 0.0000; neighbours 9 P at 2.89–3.73 Å, 12 Co at 2.98–3.19 Å, 2 Nd at 3.62 Å
Nd ×1 at 0.6667 0.3333 0.5000; neighbours 9 P at 2.87–3.73 Å, 12 Co at 2.95–3.45 Å, 2 Nd at 3.62 Å
Co ×3 at 0.4321 0.0584 0.0000; neighbours 4 P at 2.27–2.29 Å, 5 Co at 2.50–2.75 Å, 3 Nd at 2.95–3.19 Å
Co ×3 at 0.3811 0.4322 0.5000; neighbours 4 P at 2.27–2.34 Å, 5 Co at 2.58–2.64 Å, 3 Nd at 2.98–3.13 Å
Co ×3 at 0.1527 0.2718 0.0000; neighbours 4 P at 2.14–2.29 Å, 7 Co at 2.50–2.69 Å, 1 Nd at 3.10 Å
Co ×3 at 0.2267 0.1005 0.5000; neighbours 5 P at 2.24–2.54 Å, 9 Co at 2.60–3.08 Å, 1 Nd at 3.45 Å
P ×3 at 0.1078 0.3994 0.5000; neighbours 7 Co at 2.24–2.34 Å, 3 Nd at 2.89–3.73 Å
P ×1 at 0.0000 0.0000 0.0000; neighbours 9 Co at 2.14–2.54 Å
P ×3 at 0.4041 0.2943 0.0000; neighbours 7 Co at 2.18–2.47 Å, 3 Nd at 2.87–3.73 Å
Volume 256.9 Å³ per formula unit, formation energy -16.32 eV per formula unit

### NaCaNb3Si3S3O24
Space group P1 (No. 1), 105 atoms in the conventional cell
Cell: a = 8.717 Å, b = 8.721 Å, c = 22.677 Å, α = 89.51 °, β = 89.77 °, γ = 60.44 °
Na: neighbours 4 to 6 O at 2.19–2.81 Å
Ca: neighbours 6 O at 2.16–2.44 Å
Nb: neighbours 6 O at 1.77–2.24 Å
Si: neighbours 4 O at 1.54–1.75 Å
S: neighbours 4 O at 1.43–1.51 Å
O: neighbours 0 to 1 Si at 1.54–1.75 Å, 0 to 1 Nb at 1.77–2.24 Å, 0 to 1 S at 1.43–1.51 Å, 0 to 1 Ca at 2.16–2.44 Å, 0 to 1 Na at 2.19–2.81 Å
Volume 499.9 Å³ per formula unit, formation energy -85.86 eV per formula unit